Relaxed crystal structures (calculated, from a machine-learned potential, ±0.7 kcal/mol per atom)

BaSr7Mn3Ti5O20
Space group P1 (No. 1), 144 atoms in the conventional cell
Cell: a = 11.114 Å, b = 11.250 Å, c = 17.764 Å, α = 108.25 °, β = 108.01 °, γ = 90.19 °
Ba: neighbours 9 O at 2.48–3.32 Å
Sr: neighbours 9 O at 2.33–3.31 Å
Ti: neighbours 4 to 6 O at 1.81–2.69 Å
Mn: neighbours 4 O at 1.99–2.12 Å
O: neighbours 0 to 2 Ti at 1.81–2.69 Å, 1 to 4 Sr at 2.33–3.31 Å, 0 to 3 Ba at 2.48–3.32 Å, 0 to 2 Mn at 1.99–2.12 Å
Volume 498.4 Å³ per formula unit, formation energy -2552 kcal/mol

Ba2Sr6MnTi7O22
Space group Cm (No. 8), 76 atoms in the conventional cell
Cell: a = 11.155 Å, b = 11.195 Å, c = 7.735 Å, β = 90.03 °
Ba ×2 at 0.7543 0.0000 0.2461
Ba ×2 at 0.2485 0.0000 0.2462
Sr ×2 at 0.7446 0.0000 0.7537
Sr ×4 at 0.5036 0.7574 0.7527
Sr ×4 at 0.5038 0.7555 0.2430
Sr ×2 at 0.2600 0.0000 0.7520
Ti ×4 at 0.2538 0.2471 0.9946
Ti ×2 at 0.0013 0.0000 0.5206
Ti ×4 at 0.2558 0.2469 0.5011
Ti ×2 at 0.5055 0.0000 0.9989
Ti ×2 at 0.5084 0.0000 0.4995
Mn ×2 at 0.0011 0.0000 0.9630
O ×4 at 0.3709 0.6292 0.9944
O ×4 at 0.6205 0.8770 0.0000
O ×4 at 0.8767 0.1225 0.5118
O ×4 at 0.6205 0.8760 0.5010
O ×4 at 0.6254 0.3678 0.0002
O ×4 at 0.3741 0.1257 0.9943
O ×4 at 0.6200 0.3762 0.5065
O ×4 at 0.3725 0.1270 0.5073
O ×4 at 0.7439 0.7528 0.7477
O ×4 at 0.7500 0.7517 0.2557
O ×2 at 0.4981 0.0000 0.7498
O ×2 at 0.4943 0.0000 0.2509
Volume 483.0 Å³ per formula unit, formation energy -2891 kcal/mol

Ba3Sr5MnTi7O24
Space group Cm (No. 8), 80 atoms in the conventional cell
Cell: a = 11.084 Å, b = 11.064 Å, c = 7.852 Å, β = 90.18 °
Ba ×4 at 0.0021 0.2481 0.7490
Ba ×2 at 0.7489 0.5000 0.7505
Sr ×4 at 0.0041 0.2496 0.2446
Sr ×2 at 0.7519 0.5000 0.2431
Sr ×2 at 0.2528 0.5000 0.2463
Sr ×2 at 0.2552 0.5000 0.7448
Ti ×4 at 0.7567 0.2475 0.9965
Ti ×2 at 0.5043 0.5000 0.4851
Ti ×4 at 0.7560 0.2495 0.4890
Ti ×2 at 0.0071 0.5000 0.9954
Ti ×2 at 0.0070 0.5000 0.4892
Mn ×2 at 0.5025 0.5000 0.9991
O ×4 at 0.1198 0.1222 0.0102
O ×4 at 0.8727 0.3734 0.0097
O ×4 at 0.1212 0.1249 0.4948
O ×4 at 0.8719 0.3737 0.4969
O ×4 at 0.3728 0.3774 0.0077
O ×4 at 0.1237 0.6240 0.0098
O ×4 at 0.3708 0.3771 0.4985
O ×4 at 0.1233 0.6236 0.4983
O ×2 at 0.4959 0.5000 0.2495
O ×4 at 0.2470 0.7483 0.2525
O ×2 at 0.4950 0.5000 0.7610
O ×4 at 0.2486 0.7461 0.7556
O ×2 at 0.9971 0.5000 0.2534
O ×2 at 0.0011 0.5000 0.7562
Volume 481.4 Å³ per formula unit, formation energy -3085 kcal/mol